# Cu3MS3, M = Gd, Tb, Dy, Ho, Er, Tm and Lu, space group R-3 (No. 148) (computed, machine-learned potential, ±0.03 eV/atom)

| compound | a (Å) | c (Å) | volume per formula unit (Å³) | formation energy from the elements (eV/atom) |
| --- | --- | --- | --- | --- |
| Cu3GdS3 | 6.700 | 19.078 | 123.6 | -1.063 |
| Cu3TbS3 | 6.690 | 18.987 | 122.6 | -1.071 |
| Cu3DyS3 | 6.686 | 18.912 | 122.0 | -1.077 |
| Cu3HoS3 | 6.676 | 18.852 | 121.3 | -1.078 |
| Cu3ErS3 | 6.669 | 18.802 | 120.7 | -1.078 |
| Cu3TmS3 | 6.659 | 18.768 | 120.1 | -1.066 |
| Cu3LuS3 | 6.637 | 18.721 | 119.0 | -1.051 |


# Polymorphs of LiCuS (±7 meV/atom)

a) F-43m, 42.7 Å³ per formula unit, relative energy 0 meV/atom
   Li: 4 S at 2.40 Å
   Cu: 4 S at 2.40 Å
   S: 4 Li at 2.40 Å, 4 Cu at 2.40 Å
b) I4/mmm, 60.6 Å³ per formula unit, relative energy 63 meV/atom
   Li: 4 S at 2.41–2.55 Å
   Cu: 2 S at 2.15 Å
   S: 2 Cu at 2.15 Å, 4 Li at 2.41–2.55 Å
c) P4/nmm, 41.7 Å³ per formula unit, relative energy 8 meV/atom
   Li: 5 S at 2.43–2.68 Å
   Cu: 4 S at 2.41 Å
   S: 4 Cu at 2.41 Å, 5 Li at 2.43–2.68 Å
d) Pnma, 43.1 Å³ per formula unit, relative energy 10 meV/atom
   Li: 4 S at 2.36–2.41 Å
   Cu: 4 S at 2.39–2.49 Å
   S: 4 Li at 2.36–2.41 Å, 4 Cu at 2.39–2.49 Å
e) P6_3/mmc, 43.5 Å³ per formula unit, relative energy 62 meV/atom
   Li: 6 S at 2.79 Å
   Cu: 3 S at 2.24 Å
   S: 3 Cu at 2.24 Å, 6 Li at 2.79 Å
f) Fddd, 49.9 Å³ per formula unit, relative energy 3 meV/atom
   Li: 4 S at 2.45 Å
   Cu: 2 S at 2.17 Å
   S: 2 Cu at 2.17 Å, 4 Li at 2.45 Å


# Polymorphs of Li6CuS4 (±7 kJ/mol)

1) P4_2/nmc, 177.1 Å³ per formula unit, energy above the lowest 0.0 kJ/mol; a = 7.996 Å, c = 5.538 Å; origin choice 2
   Li (0.528, 0.028, 0.250): 4 S at 2.46 Å
   Li (0.250, 0.250, 0.192): 4 S at 2.38–2.40 Å
   Cu (0.750, 0.250, 0.750): 4 S at 2.32 Å
   S (0.250, 0.007, 0.445): 1 Cu at 2.32 Å, 6 Li at 2.38–2.48 Å
2) Imm2, 163.7 Å³ per formula unit, energy above the lowest 17.7 kJ/mol; a = 3.549 Å, b = 12.919 Å, c = 7.142 Å
   Li (0.000, 0.880, 0.710): 5 S at 2.42–2.93 Å
   Li (0.000, 0.647, 0.538): 5 S at 2.53–2.64 Å
   Li (0.000, 0.688, 0.919): 4 S at 2.36–2.45 Å
   Cu (0.000, 0.000, 0.276): 3 S at 2.18–2.24 Å
   S (0.500, 0.500, 0.470): 1 Cu at 2.18 Å, 6 Li at 2.42–2.64 Å
   S (0.500, 0.751, 0.735): 8 Li at 2.36–2.64 Å
   S (0.500, 0.000, 0.467): 2 Cu at 2.24 Å, 6 Li at 2.45–2.93 Å


# Lowest-energy products of mixtures of solids, 0 K

3 CuS + 2 Pm → 3 Cu + Pm2S3   -233 ± 6 kcal/mol
P3N5 + Hf3N4: no products of lower energy found
2 PdSe2 + 4 Hg → PdHg + 3 HgSe + PdSe   -28 ± 9 kcal/mol
BaTe + Ce2Te3: no products of lower energy found